Relaxed crystal structures (calculated, machine-learned potential, ±5 kJ/mol per atom)

H2
Space group P2_1 (No. 4), 8 atoms in the conventional cell
Cell: a = 4.707 Å, b = 4.535 Å, c = 4.762 Å, β = 90.01 °
H ×2 at 0.0332 0.6945 0.7003
H ×2 at 0.5352 0.3009 0.8034
H ×2 at 0.5315 0.7030 0.3051
H ×2 at 0.0324 0.3004 0.1991
Volume 25.4 Å³ per formula unit, formation energy -3 kJ/mol

---

H2
Space group I4/mmm (No. 139), 4 atoms in the conventional cell
Cell: a = 3.433 Å, c = 4.367 Å
H ×4 at 0.0000 0.0000 0.9149
Volume 25.7 Å³ per formula unit, formation energy -3 kJ/mol

---

H2
Space group P6/mmm (No. 191), 1 atoms in the conventional cell
Cell: a = 2.590 Å, c = 0.978 Å
H ×1 at 0.0000 0.0000 0.5000
Volume 11.4 Å³ per formula unit, formation energy 99 kJ/mol

---

H2
Space group I4/mmm (No. 139), 4 atoms in the conventional cell
Cell: a = 3.439 Å, c = 4.393 Å
H ×4 at 0.5000 0.5000 0.4155
Volume 26.0 Å³ per formula unit, formation energy -3 kJ/mol

---

H2
Space group C2/m (No. 12), 4 atoms in the conventional cell
Cell: a = 5.449 Å, b = 3.519 Å, c = 3.501 Å, β = 128.47 °
H ×4 at 0.0885 0.5000 0.0889
Volume 26.3 Å³ per formula unit, formation energy -2 kJ/mol

---

H2
Space group Cmmm (No. 65), 8 atoms in the conventional cell
Cell: a = 5.482 Å, b = 5.510 Å, c = 3.418 Å
H ×4 at 0.0674 0.5000 0.5000
H ×4 at 0.5000 0.5669 0.0000
Volume 25.8 Å³ per formula unit, formation energy -3 kJ/mol

---

HfH3
Space group I4/mmm (No. 139), 8 atoms in the conventional cell
Cell: a = 3.045 Å, c = 5.934 Å
Hf ×2 at 0.5000 0.5000 0.5000
H ×4 at 0.5000 0.0000 0.7500
H ×2 at 0.0000 0.0000 0.5000
Volume 27.5 Å³ per formula unit, formation energy -90 kJ/mol

---

HfH2
Space group I4/mmm (No. 139), 6 atoms in the conventional cell
Cell: a = 3.448 Å, c = 4.312 Å
Hf ×2 at 0.0000 0.0000 0.0000
H ×4 at 0.0000 0.5000 0.7500
Volume 25.6 Å³ per formula unit, formation energy -153 kJ/mol